# Crystal structure (computed, machine-learned potential, ±3 kJ/mol per atom)

### Na5Ga3TiSi3S3O24
Space group P1 (No. 1), 117 atoms in the conventional cell
Cell: a = 8.664 Å, b = 8.665 Å, c = 21.582 Å, α = 89.32 °, β = 88.36 °, γ = 60.19 °
Na: neighbours 6 to 9 O at 2.22–2.97 Å
Ti: neighbours 6 O at 1.80–2.24 Å
Ga: neighbours 5 to 6 O at 1.79–2.24 Å
Si: neighbours 4 O at 1.58–1.69 Å
S: neighbours 4 O at 1.43–1.51 Å
O: neighbours 0 to 1 S at 1.43–1.51 Å, 0 to 1 Ga at 1.79–2.24 Å, 0 to 3 Na at 2.22–2.97 Å, 0 to 1 Si at 1.58–1.69 Å, 0 to 1 Ti at 1.80–2.24 Å
Volume 468.4 Å³ per formula unit, formation energy -8721 kJ/mol